# Relaxed crystal structure (computed, from a machine-learned potential, ±1.2 kcal/mol per atom)

### Sm3Hf
Space group Pm-3m (No. 221), 4 atoms in the conventional cell
Cell: a = 4.861 Å
Sm ×3 at 0.0000 0.5000 0.0000
Hf ×1 at 0.5000 0.5000 0.5000
Volume 114.8 Å³ per formula unit, formation energy 14 kcal/mol